Crystal structures (calculated, ±5 kJ/mol per atom)

SmVSb3
Space group P2_1/c (No. 14), 20 atoms in the conventional cell
Cell: a = 7.941 Å, b = 5.619 Å, c = 10.517 Å, β = 97.39 °
Sm ×4 at 0.1642 0.9998 0.7595; neighbours 10 Sb at 3.10–3.56 Å, 3 V at 3.36–4.02 Å, 2 Sm at 3.82 Å
V ×4 at 0.4379 0.2882 0.0690; neighbours 7 Sb at 2.66–3.14 Å, 2 V at 3.02–3.73 Å, 3 Sm at 3.36–4.02 Å
Sb ×4 at 0.8026 0.0405 0.5705; neighbours 2 V at 2.66–3.05 Å, 4 Sm at 3.13–3.52 Å, 2 Sb at 3.18–3.33 Å
Sb ×4 at 0.4831 0.7365 0.6694; neighbours 4 V at 2.68–3.14 Å, 4 Sb at 2.91–3.33 Å, 2 Sm at 3.10–3.18 Å
Sb ×4 at 0.1600 0.4958 0.5975; neighbours 1 V at 2.77 Å, 3 Sb at 2.91–3.18 Å, 4 Sm at 3.15–3.56 Å
Volume 116.3 Å³ per formula unit, formation energy -257 kJ/mol

---

Sn3Sb
Space group C222 (No. 21), 8 atoms in the conventional cell
Cell: a = 3.145 Å, b = 8.284 Å, c = 8.283 Å
Sn ×2 at 0.0000 0.5000 0.0000; neighbours 6 Sn at 3.02–3.15 Å
Sn ×4 at 0.7500 0.2500 0.2473; neighbours 4 Sn at 3.02–3.15 Å, 2 Sb at 3.05 Å
Sb ×2 at 0.5000 0.5000 0.5000; neighbours 4 Sn at 3.05 Å, 2 Sb at 3.15 Å
Volume 107.9 Å³ per formula unit, formation energy 12 kJ/mol

---

SnSb
Space group I4mm (No. 107), 4 atoms in the conventional cell
Cell: a = 4.193 Å, c = 6.595 Å
Sn ×2 at 0.0000 0.0000 0.0327; neighbours 5 Sb at 2.86–3.00 Å
Sb ×2 at 0.5000 0.5000 0.9671; neighbours 5 Sn at 2.86–3.00 Å
Volume 58.0 Å³ per formula unit, formation energy -4 kJ/mol

---

Sn3Sb
Space group Pm-3m (No. 221), 4 atoms in the conventional cell
Cell: a = 4.733 Å
Sn ×3 at 0.0000 0.5000 0.5000; neighbours 8 Sn at 3.35 Å, 4 Sb at 3.35 Å
Sb ×1 at 0.0000 0.0000 0.0000; neighbours 12 Sn at 3.35 Å
Volume 106.1 Å³ per formula unit, formation energy 45 kJ/mol